Relaxed crystal structures (calculated, ±1.2 kcal/mol per atom)

### TiPd3
Space group Pm-3m (No. 221), 4 atoms in the conventional cell
Cell: a = 3.867 Å
Ti ×1 at 0.0000 0.0000 0.0000; neighbours 12 Pd at 2.73 Å, 6 Ti at 3.87 Å
Pd ×3 at 0.0000 0.5000 0.5000; neighbours 8 Pd at 2.73 Å, 4 Ti at 2.73 Å
Volume 57.8 Å³ per formula unit, formation energy -63 kcal/mol

### TiPd
Space group P4/mmm (No. 123), 2 atoms in the conventional cell
Cell: a = 2.822 Å, c = 3.817 Å
Ti ×1 at 0.0000 0.0000 0.0000; neighbours 8 Pd at 2.76 Å, 10 Ti at 2.82–3.99 Å
Pd ×1 at 0.5000 0.5000 0.5000; neighbours 8 Ti at 2.76 Å, 4 Pd at 2.82 Å
Volume 30.4 Å³ per formula unit, formation energy -25 kcal/mol

### Ti2Pd
Space group I4/mmm (No. 139), 6 atoms in the conventional cell
Cell: a = 3.095 Å, c = 9.963 Å
Ti ×4 at 0.0000 0.0000 0.6632; neighbours 5 Pd at 2.73–3.36 Å, 9 Ti at 2.79–3.25 Å
Pd ×2 at 0.0000 0.0000 0.0000; neighbours 10 Ti at 2.73–3.36 Å, 4 Pd at 3.09 Å
Volume 47.7 Å³ per formula unit, formation energy -32 kcal/mol

### TiPd
Space group Pmma (No. 51), 4 atoms in the conventional cell
Cell: a = 4.558 Å, b = 2.775 Å, c = 4.836 Å
Ti ×2 at 0.7500 0.5000 0.7026; neighbours 8 Pd at 2.72–2.85 Å, 6 Ti at 2.78–3.67 Å
Pd ×2 at 0.7500 0.0000 0.1880; neighbours 8 Ti at 2.72–2.85 Å, 4 Pd at 2.78–2.92 Å
Volume 30.6 Å³ per formula unit, formation energy -26 kcal/mol

### TiPd2
Space group I4/mmm (No. 139), 6 atoms in the conventional cell
Cell: a = 3.234 Å, c = 8.581 Å
Ti ×2 at 0.5000 0.5000 0.5000; neighbours 10 Pd at 2.66–2.93 Å, 4 Ti at 3.23 Å
Pd ×4 at 0.5000 0.5000 0.1588; neighbours 5 Ti at 2.66–2.93 Å, 9 Pd at 2.73–3.23 Å
Volume 44.9 Å³ per formula unit, formation energy -46 kcal/mol

### YTiPd2
Space group R-3m (No. 166), 12 atoms in the conventional cell
Cell: a = 4.440 Å, c = 13.521 Å
Y ×3 at 0.3333 0.6667 0.6667; neighbours 8 Pd at 2.91–3.02 Å, 6 Ti at 3.41 Å, 6 Y at 4.44 Å
Ti ×3 at 0.6667 0.3333 0.8333; neighbours 6 Pd at 2.65 Å, 6 Y at 3.41 Å
Pd ×6 at 0.6667 0.3333 0.5489; neighbours 3 Ti at 2.65 Å, 3 Pd at 2.88 Å, 4 Y at 2.91–3.02 Å
Volume 76.9 Å³ per formula unit, formation energy -60 kcal/mol